# Crystal structures (computed, from a machine-learned potential, ±0.7 kcal/mol per atom)

VGe2O6
Space group P-1 (No. 2), 18 atoms in the conventional cell
Cell: a = 5.533 Å, b = 6.429 Å, c = 6.640 Å, α = 82.63 °, β = 74.96 °, γ = 75.64 °
V ×2 at 0.7416 0.8999 0.0939; neighbours 6 O at 1.71–2.07 Å
Ge ×2 at 0.7551 0.3618 0.2224; neighbours 4 O at 1.71–1.80 Å
Ge ×2 at 0.7428 0.8070 0.6046; neighbours 4 O at 1.72–1.77 Å
O ×2 at 0.4393 0.3861 0.3527; neighbours 2 Ge at 1.72–1.74 Å
O ×2 at 0.0474 0.6585 0.6125; neighbours 2 Ge at 1.71–1.73 Å
O ×2 at 0.2392 0.0528 0.6352; neighbours 1 Ge at 1.72 Å, 1 V at 1.90 Å
O ×2 at 0.2589 0.3670 0.8926; neighbours 1 V at 1.71 Å, 1 Ge at 1.80 Å
O ×2 at 0.8648 0.1822 0.0254; neighbours 1 Ge at 1.74 Å, 2 V at 2.05–2.07 Å
O ×2 at 0.6244 0.9665 0.8226; neighbours 1 Ge at 1.77 Å, 2 V at 1.96–2.03 Å
Volume 110.2 Å³ per formula unit, formation energy −429 kcal/mol

---

NaS2O4
Space group C2 (No. 5), 28 atoms in the conventional cell
Cell: a = 13.019 Å, b = 7.149 Å, c = 5.248 Å, β = 106.48 °
Na ×4 at 0.7874 0.4504 0.0560; neighbours 6 O at 2.28–2.61 Å
S ×4 at 0.9692 0.0230 0.6562; neighbours 2 S at 2.02–2.11 Å
S ×4 at 0.8417 0.2164 0.5426; neighbours 3 O at 1.44–1.46 Å, 1 S at 2.11 Å
O ×4 at 0.8847 0.3983 0.5139; neighbours 1 S at 1.44 Å, 1 Na at 2.41 Å
O ×4 at 0.8001 0.1968 0.7716; neighbours 1 S at 1.46 Å, 2 Na at 2.38–2.41 Å
O ×4 at 0.7692 0.1509 0.2945; neighbours 1 S at 1.45 Å, 2 Na at 2.28–2.52 Å
O ×4 at 0.9666 0.6136 0.0591; neighbours 1 O at 1.20 Å, 1 Na at 2.61 Å
Volume 117.1 Å³ per formula unit, formation energy −199 kcal/mol

# Crystal structures (±5 kJ/mol per atom)

MgCoMnO4
Space group Pm (No. 6), 7 atoms in the conventional cell
Cell: a = 5.069 Å, b = 2.877 Å, c = 5.073 Å, β = 106.37 °
Mg ×1 at 0.2120 0.0000 0.7941
Mn ×1 at 0.9250 0.5000 0.0852
Co ×1 at 0.5281 0.0000 0.4811
O ×1 at 0.3634 0.5000 0.6437
O ×1 at 0.2013 0.0000 0.1873
O ×1 at 0.8203 0.0000 0.8095
O ×1 at 0.6827 0.5000 0.3292
Volume 71.0 Å³ per formula unit, formation energy -1193 kJ/mol

---

Li5Mn12O24
Space group P1 (No. 1), 123 atoms in the conventional cell
Cell: a = 5.684 Å, b = 5.838 Å, c = 42.481 Å, α = 92.33 °, β = 90.12 °, γ = 118.95 °
Li: neighbours 4 O at 1.88–2.07 Å
Mn: neighbours 6 O at 1.87–2.20 Å, 0 to 2 Mn at 2.81 Å
O: neighbours 3 Mn at 1.87–2.20 Å, 0 to 1 Li at 1.88–2.07 Å
Volume 410.7 Å³ per formula unit, formation energy -8081 kJ/mol

---

FeTi2O5
Space group P2_1/m (No. 11), 64 atoms in the conventional cell
Cell: a = 9.767 Å, b = 3.732 Å, c = 20.126 Å, β = 90.50 °
Ti ×2 at 0.3814 0.2500 0.9754
Ti ×2 at 0.3827 0.2500 0.4671
Ti ×2 at 0.3822 0.2500 0.2832
Ti ×2 at 0.3914 0.2500 0.7863
Ti ×2 at 0.8837 0.7500 0.4665
Ti ×2 at 0.8873 0.7500 0.7806
Ti ×2 at 0.8772 0.7500 0.2843
Ti ×2 at 0.9393 0.7500 0.1226
Fe ×2 at 0.4444 0.2500 0.1261
Fe ×2 at 0.4464 0.2500 0.6253
Fe ×2 at 0.8894 0.7500 0.9711
Fe ×2 at 0.9468 0.7500 0.6239
O ×2 at 0.2876 0.2500 0.1933
O ×2 at 0.3067 0.2500 0.0559
O ×2 at 0.2976 0.2500 0.6930
O ×2 at 0.2965 0.2500 0.5562
O ×2 at 0.4603 0.2500 0.8729
O ×2 at 0.4544 0.2500 0.3743
O ×2 at 0.5603 0.2500 0.2232
O ×2 at 0.5673 0.2500 0.0297
O ×2 at 0.5681 0.2500 0.7222
O ×2 at 0.5642 0.2500 0.5297
O ×2 at 0.7941 0.7500 0.0654
O ×2 at 0.7940 0.7500 0.1940
O ×2 at 0.7958 0.7500 0.5563
O ×2 at 0.7992 0.7500 0.6935
O ×2 at 0.0096 0.7500 0.8630
O ×2 at 0.9565 0.7500 0.3760
O ×2 at 0.0595 0.7500 0.0487
O ×2 at 0.0650 0.7500 0.5284
O ×2 at 0.0587 0.7500 0.2153
O ×2 at 0.0663 0.7500 0.7188
Volume 91.7 Å³ per formula unit, formation energy -2170 kJ/mol

---

HfPdGa
Space group P-62c (No. 190), 18 atoms in the conventional cell
Cell: a = 7.097 Å, c = 6.934 Å
Hf ×6 at 0.0220 0.4110 0.7500
Ga ×6 at 0.7326 0.0000 0.5000
Pd ×4 at 0.3333 0.6667 0.0320
Pd ×2 at 0.0000 0.0000 0.2500
Volume 50.4 Å³ per formula unit, formation energy -236 kJ/mol